# Relaxed crystal structures (computed, ±3 kJ/mol per atom)

Na2CaGaPS2O12
Space group Cc (No. 9), 228 atoms in the conventional cell
Cell: a = 15.345 Å, b = 8.455 Å, c = 22.643 Å, β = 94.26 °
Na ×4 at 0.2946 0.3246 0.2455; neighbours 7 O at 2.24–2.56 Å
Na ×4 at 0.4846 0.8299 0.5929; neighbours 7 O at 2.20–2.97 Å
Na ×4 at 0.0426 0.2812 0.9458; neighbours 6 O at 2.18–2.86 Å
Na ×4 at 0.4658 0.5522 0.5008; neighbours 6 O at 2.25–2.78 Å
Na ×4 at 0.1154 0.4767 0.8250; neighbours 6 O at 2.21–2.85 Å
Na ×4 at 0.3139 0.9768 0.1675; neighbours 8 O at 2.36–3.03 Å
Ca ×4 at 0.0274 0.0091 0.3405; neighbours 7 O at 2.29–2.45 Å
Ca ×4 at 0.1473 0.4789 0.6707; neighbours 6 O at 2.21–2.42 Å
Ca ×4 at 0.3218 0.0331 0.0083; neighbours 8 O at 2.27–2.81 Å
Ga ×4 at 0.4552 0.4400 0.6765; neighbours 5 O at 1.84–1.95 Å
Ga ×4 at 0.2045 0.5787 0.9834; neighbours 4 O at 1.78–1.88 Å
Ga ×4 at 0.3655 0.0085 0.3307; neighbours 5 O at 1.87–1.97 Å
P ×4 at 0.4754 0.2178 0.2439; neighbours 4 O at 1.51–1.58 Å
P ×4 at 0.3189 0.6062 0.5930; neighbours 4 O at 1.50–1.57 Å
P ×4 at 0.0109 0.6327 0.9287; neighbours 4 O at 1.49–1.61 Å
S ×4 at 0.3308 0.6903 0.2631; neighbours 4 O at 1.44–1.51 Å
S ×4 at 0.1371 0.1625 0.2507; neighbours 4 O at 1.44–1.51 Å
S ×4 at 0.1699 0.1547 0.5709; neighbours 4 O at 1.45–1.53 Å
S ×4 at 0.4998 0.1837 0.5836; neighbours 4 O at 1.45–1.50 Å
S ×4 at 0.3513 0.6962 0.9100; neighbours 4 O at 1.44–1.49 Å
S ×4 at 0.2185 0.1821 0.9021; neighbours 4 O at 1.43–1.52 Å
O ×4 at 0.0304 0.7507 0.3008; neighbours 1 P at 1.51 Å, 1 Ca at 2.36 Å, 1 Na at 2.36 Å
O ×4 at 0.3897 0.6224 0.3089; neighbours 1 S at 1.44 Å, 1 Ca at 2.38 Å
O ×4 at 0.1620 0.1209 0.3120; neighbours 1 S at 1.46 Å, 1 Ca at 2.40 Å
O ×4 at 0.4302 0.6271 0.7203; neighbours 1 P at 1.56 Å, 1 Ga at 1.92 Å, 1 Na at 2.24 Å
O ×4 at 0.0488 0.9154 0.7387; neighbours 1 S at 1.51 Å, 1 Ga at 1.95 Å, 1 Ca at 2.44 Å
O ×4 at 0.3753 0.2937 0.7063; neighbours 1 S at 1.51 Å, 1 Ga at 1.90 Å, 1 Na at 2.60 Å
O ×4 at 0.1965 0.2663 0.6179; neighbours 1 S at 1.46 Å, 1 Ca at 2.32 Å, 1 Na at 2.90 Å
O ×4 at 0.0673 0.5589 0.5842; neighbours 1 S at 1.48 Å, 1 Na at 2.33 Å, 1 Ca at 2.33 Å
O ×4 at 0.2662 0.6023 0.6461; neighbours 1 P at 1.50 Å, 1 Ca at 2.21 Å, 1 Na at 2.34 Å
O ×4 at 0.2006 0.7846 0.0120; neighbours 1 S at 1.53 Å, 1 Ga at 1.86 Å, 1 Ca at 2.81 Å
O ×4 at 0.2717 0.4799 0.0393; neighbours 1 P at 1.55 Å, 1 Ga at 1.78 Å
O ×4 at 0.0056 0.2121 0.0334; neighbours 1 S at 1.45 Å, 2 Na at 2.18–2.42 Å
O ×4 at 0.3647 0.8129 0.9560; neighbours 1 S at 1.44 Å, 1 Ca at 2.33 Å, 1 Na at 2.77 Å
O ×4 at 0.2425 0.2426 0.9618; neighbours 1 S at 1.47 Å, 1 Ca at 2.35 Å
O ×4 at 0.4552 0.1241 0.9805; neighbours 1 P at 1.50 Å, 1 Ca at 2.32 Å, 2 Na at 2.58–2.78 Å
O ×4 at 0.3387 0.2288 0.3505; neighbours 1 S at 1.49 Å, 1 Ga at 1.97 Å, 1 Na at 2.55 Å
O ×4 at 0.4715 0.9656 0.3736; neighbours 1 P at 1.58 Å, 1 Ga at 1.87 Å, 2 Na at 2.59–2.86 Å
O ×4 at 0.2878 0.9409 0.3914; neighbours 1 S at 1.52 Å, 1 Ga at 1.97 Å, 1 Ca at 2.67 Å
O ×4 at 0.4269 0.4092 0.4109; neighbours 1 S at 1.46 Å, 2 Na at 2.40–2.48 Å, 1 Ca at 2.45 Å
O ×4 at 0.0325 0.2023 0.4115; neighbours 1 P at 1.49 Å, 1 Ca at 2.29 Å, 1 Na at 2.66 Å
O ×4 at 0.1336 0.8981 0.4042; neighbours 1 S at 1.47 Å, 1 Ca at 2.29 Å, 1 Na at 2.31 Å
O ×4 at 0.0757 0.1387 0.5643; neighbours 1 S at 1.45 Å, 2 Na at 2.25 Å
O ×4 at 0.0185 0.7740 0.6400; neighbours 1 S at 1.50 Å, 1 Ga at 1.93 Å
O ×4 at 0.4064 0.5115 0.6046; neighbours 1 P at 1.57 Å, 1 Ga at 1.84 Å, 2 Na at 2.61–2.97 Å
O ×4 at 0.0245 0.3551 0.6951; neighbours 1 P at 1.51 Å, 1 Ca at 2.26 Å, 1 Na at 2.36 Å
O ×4 at 0.1277 0.6631 0.7465; neighbours 1 S at 1.48 Å, 1 Ca at 2.35 Å, 2 Na at 2.39–2.56 Å
O ×4 at 0.2519 0.4031 0.7508; neighbours 1 S at 1.45 Å, 2 Na at 2.40–2.85 Å, 1 Ca at 2.42 Å
O ×4 at 0.2704 0.6024 0.9170; neighbours 1 S at 1.49 Å, 1 Ga at 1.88 Å
O ×4 at 0.2159 0.3049 0.8584; neighbours 1 S at 1.43 Å, 1 Na at 2.21 Å
O ×4 at 0.0987 0.5323 0.9441; neighbours 1 P at 1.61 Å, 1 Ga at 1.84 Å, 2 Na at 2.29–2.77 Å
O ×4 at 0.2158 0.9947 0.0796; neighbours 1 S at 1.45 Å, 1 Ca at 2.40 Å, 1 Na at 2.41 Å
O ×4 at 0.3451 0.2289 0.0760; neighbours 1 P at 1.51 Å, 2 Na at 2.20–3.03 Å, 1 Ca at 2.27 Å
O ×4 at 0.4136 0.8930 0.0847; neighbours 1 S at 1.48 Å, 1 Ca at 2.45 Å, 2 Na at 2.58–2.60 Å
O ×4 at 0.3983 0.1033 0.2577; neighbours 1 P at 1.58 Å, 1 Ga at 1.94 Å, 2 Na at 2.46–2.57 Å
O ×4 at 0.3079 0.8558 0.2776; neighbours 1 S at 1.49 Å, 1 Ga at 1.93 Å, 1 Na at 2.70 Å
O ×4 at 0.1982 0.1082 0.2098; neighbours 1 S at 1.44 Å, 2 Na at 2.36–2.45 Å
Volume 244.1 Å³ per formula unit, formation energy -4146 kJ/mol

---

Na3Ca2Ga2PS5O24
Space group P1 (No. 1), 111 atoms in the conventional cell
Cell: a = 8.547 Å, b = 8.602 Å, c = 21.884 Å, α = 89.61 °, β = 89.86 °, γ = 60.64 °
Na: neighbours 6 to 8 O at 2.16–2.98 Å
Ca: neighbours 6 to 8 O at 2.22–3.13 Å
Ga: neighbours 6 O at 1.83–2.12 Å
P: neighbours 4 O at 1.50–1.57 Å
S: neighbours 4 O at 1.43–1.50 Å
O: neighbours 0 to 1 S at 1.43–1.50 Å, 0 to 1 Ga at 1.83–2.12 Å, 0 to 2 Ca at 2.22–3.13 Å, 0 to 2 Na at 2.16–2.98 Å, 0 to 1 P at 1.50–1.57 Å
Volume 467.4 Å³ per formula unit, formation energy -7742 kJ/mol